Crystal structures (calculated, ±0.07 eV per atom)

### UMnB4
Space group Pbam (No. 55), 24 atoms in the conventional cell
Cell: a = 5.858 Å, b = 11.346 Å, c = 3.431 Å
U ×4 at 0.1266 0.3496 0.0000; neighbours 14 B at 2.58–2.70 Å, 4 Mn at 2.95–3.06 Å, 5 U at 3.43–3.72 Å
Mn ×4 at 0.1343 0.0898 0.0000; neighbours 10 B at 2.22–2.31 Å, 3 Mn at 2.57–3.43 Å, 4 U at 2.95–3.06 Å
B ×4 at 0.2838 0.1863 0.5000; neighbours 3 B at 1.78–1.82 Å, 2 Mn at 2.22 Å, 4 U at 2.67–2.69 Å
B ×4 at 0.3638 0.0330 0.5000; neighbours 3 B at 1.72–1.80 Å, 2 Mn at 2.27 Å, 4 U at 2.66–2.70 Å
B ×4 at 0.3871 0.4541 0.5000; neighbours 3 B at 1.68–1.73 Å, 4 Mn at 2.30 Å, 2 U at 2.58 Å
B ×4 at 0.4739 0.3087 0.5000; neighbours 3 B at 1.73–1.82 Å, 2 Mn at 2.27 Å, 4 U at 2.64–2.70 Å
Volume 57.0 Å³ per formula unit, formation energy -3.88 eV per formula unit

---

### WMn2B4
Space group Immm (No. 71), 14 atoms in the conventional cell
Cell: a = 3.004 Å, b = 3.101 Å, c = 12.865 Å
Mn ×4 at 0.5000 0.5000 0.6865; neighbours 7 B at 2.15–2.22 Å, 8 Mn at 2.71–3.10 Å, 2 W at 2.83 Å
B ×4 at 0.5000 0.5000 0.8542; neighbours 2 B at 1.78 Å, 5 Mn at 2.16–2.22 Å, 2 W at 2.43 Å
B ×4 at 0.0000 0.5000 0.9289; neighbours 3 B at 1.78–1.83 Å, 2 Mn at 2.15 Å, 4 W at 2.34 Å
W ×2 at 0.0000 0.5000 0.5000; neighbours 12 B at 2.34–2.43 Å, 4 Mn at 2.83 Å, 4 W at 3.00–3.10 Å
Volume 59.9 Å³ per formula unit, formation energy -2.55 eV per formula unit

---

### W3MnB4
Space group Pmm2 (No. 25), 8 atoms in the conventional cell
Cell: a = 3.048 Å, b = 3.143 Å, c = 8.268 Å
Mn ×1 at 0.0000 0.0000 0.1384; neighbours 7 B at 2.22–2.41 Å, 6 W at 2.76–2.80 Å, 4 Mn at 3.05–3.14 Å
B ×1 at 0.0000 0.0000 0.4300; neighbours 2 B at 1.85 Å, 6 W at 2.29–2.38 Å, 1 Mn at 2.41 Å
B ×1 at 0.0000 0.5000 0.9485; neighbours 2 B at 1.83 Å, 2 Mn at 2.22 Å, 5 W at 2.31–2.50 Å
B ×1 at 0.5000 0.5000 0.0711; neighbours 2 B at 1.83 Å, 4 Mn at 2.26 Å, 3 W at 2.30–2.35 Å
B ×1 at 0.5000 0.0000 0.5572; neighbours 2 B at 1.85 Å, 7 W at 2.31–2.50 Å
W ×1 at 0.0000 0.5000 0.6464; neighbours 7 B at 2.31–2.50 Å, 10 W at 2.81–3.14 Å
W ×1 at 0.5000 0.5000 0.3489; neighbours 7 B at 2.29–2.33 Å, 4 Mn at 2.80 Å, 6 W at 2.89–3.14 Å
W ×1 at 0.5000 0.0000 0.8595; neighbours 7 B at 2.31–2.50 Å, 2 Mn at 2.76 Å, 8 W at 2.81–3.14 Å
Volume 79.2 Å³ per formula unit, formation energy -2.97 eV per formula unit

---

### Y3MnB7
Space group Cmcm (No. 63), 44 atoms in the conventional cell
Cell: a = 3.431 Å, b = 15.699 Å, c = 9.273 Å
Y ×8 at 0.0000 0.1046 0.9399; neighbours 11 B at 2.61–2.72 Å, 2 Mn at 2.99–3.04 Å, 7 Y at 3.43–3.58 Å
Y ×4 at 0.5000 0.2590 0.7500; neighbours 11 B at 2.61–3.42 Å, 1 Mn at 2.95 Å, 8 Y at 3.43–3.58 Å
Mn ×4 at 0.5000 0.4468 0.7500; neighbours 10 B at 2.27 Å, 5 Y at 2.95–3.04 Å, 2 Mn at 3.43 Å
B ×8 at 0.0000 0.2726 0.9665; neighbours 3 B at 1.89–1.96 Å, 6 Y at 2.65–2.72 Å
B ×8 at 0.0000 0.3706 0.6527; neighbours 3 B at 1.78–1.89 Å, 2 Mn at 2.28 Å, 4 Y at 2.61–2.64 Å
B ×8 at 0.0000 0.4791 0.5974; neighbours 3 B at 1.72–1.92 Å, 2 Mn at 2.28 Å, 4 Y at 2.61–2.64 Å
B ×4 at 0.5000 0.0411 0.7500; neighbours 2 B at 1.72 Å, 2 Mn at 2.27 Å, 5 Y at 2.65–3.42 Å
Volume 124.9 Å³ per formula unit, formation energy -7.32 eV per formula unit

---

### MoB
Space group I4_1/amd (No. 141), 16 atoms in the conventional cell, origin choice 2
Cell: a = 3.110 Å, c = 16.956 Å
B ×8 at 0.5000 0.2500 0.4695; neighbours 2 B at 1.87 Å, 7 Mo at 2.31–2.50 Å
Mo ×8 at 0.5000 0.2500 0.3221; neighbours 7 B at 2.31–2.50 Å, 10 Mo at 2.84–3.11 Å
Volume 20.5 Å³ per formula unit, formation energy -0.99 eV per formula unit
Same arrangement of atoms: ZrGa, CrB, FeB, WB

---

### MoB2
Space group P6/mmm (No. 191), 3 atoms in the conventional cell
Cell: a = 3.017 Å, c = 3.322 Å
B ×2 at 0.6667 0.3333 0.5000; neighbours 3 B at 1.74 Å, 6 Mo at 2.41 Å
Mo ×1 at 0.0000 0.0000 0.0000; neighbours 12 B at 2.41 Å, 8 Mo at 3.02–3.32 Å
Volume 26.2 Å³ per formula unit, formation energy -0.80 eV per formula unit
Same arrangement of atoms: ErB2, TbB2, YbB2, TaB2

---

### MoB2
Space group R-3m (No. 166), 18 atoms in the conventional cell
Cell: a = 3.008 Å, c = 20.834 Å
B ×6 at 0.6667 0.3333 0.1516; neighbours 3 B at 1.85 Å, 4 Mo at 2.21–2.35 Å
B ×6 at 0.0000 0.0000 0.3322; neighbours 3 B at 1.74 Å, 6 Mo at 2.33–2.36 Å
Mo ×6 at 0.6667 0.3333 0.2576; neighbours 10 B at 2.21–2.36 Å, 7 Mo at 3.01–3.15 Å
Volume 27.2 Å³ per formula unit, formation energy -1.26 eV per formula unit

---

### Nb4Mo11B20
Space group Immm (No. 71), 70 atoms in the conventional cell
Cell: a = 3.077 Å, b = 3.197 Å, c = 69.245 Å
Nb ×4 at 0.0000 0.5000 0.0997; neighbours 12 B at 2.40–2.47 Å, 4 Mo at 3.00 Å, 4 Nb at 3.08–3.20 Å
Nb ×4 at 0.5000 0.0000 0.1999; neighbours 12 B at 2.40–2.46 Å, 4 Mo at 3.00 Å, 4 Nb at 3.08–3.20 Å
B ×4 at 0.0000 0.0000 0.0726; neighbours 2 B at 1.82 Å, 5 Mo at 2.32–2.50 Å, 2 Nb at 2.47 Å
B ×4 at 0.5000 0.5000 0.1728; neighbours 2 B at 1.81 Å, 5 Mo at 2.33–2.49 Å, 2 Nb at 2.46 Å
B ×4 at 0.0000 0.0000 0.2730; neighbours 2 B at 1.81 Å, 5 Mo at 2.33–2.49 Å, 2 Nb at 2.46 Å
B ×4 at 0.5000 0.5000 0.3732; neighbours 2 B at 1.81 Å, 5 Mo at 2.33–2.49 Å, 2 Nb at 2.46 Å
B ×4 at 0.0000 0.0000 0.4731; neighbours 2 B at 1.82 Å, 7 Mo at 2.32–2.47 Å
B ×4 at 0.5000 0.0000 0.0866; neighbours 3 B at 1.82 Å, 2 Mo at 2.30 Å, 4 Nb at 2.40 Å
B ×4 at 0.0000 0.5000 0.1867; neighbours 3 B at 1.81 Å, 2 Mo at 2.31 Å, 4 Nb at 2.40 Å
B ×4 at 0.5000 0.0000 0.2869; neighbours 3 B at 1.81 Å, 2 Mo at 2.31 Å, 4 Nb at 2.40 Å
B ×4 at 0.0000 0.5000 0.3871; neighbours 3 B at 1.81 Å, 2 Mo at 2.31 Å, 4 Nb at 2.40 Å
B ×4 at 0.5000 0.0000 0.4871; neighbours 3 B at 1.78–1.82 Å, 6 Mo at 2.29–2.39 Å
Mo ×4 at 0.0000 0.0000 0.0366; neighbours 7 B at 2.29–2.50 Å, 10 Mo at 2.86–3.20 Å
Mo ×4 at 0.5000 0.5000 0.1369; neighbours 7 B at 2.31–2.49 Å, 8 Mo at 2.85–3.20 Å, 2 Nb at 3.00 Å
Mo ×4 at 0.0000 0.0000 0.2371; neighbours 7 B at 2.31–2.49 Å, 8 Mo at 2.85–3.20 Å, 2 Nb at 3.00 Å
Mo ×4 at 0.5000 0.5000 0.3373; neighbours 7 B at 2.31–2.49 Å, 8 Mo at 2.85–3.20 Å, 2 Nb at 3.00 Å
Mo ×4 at 0.0000 0.0000 0.4374; neighbours 7 B at 2.30–2.47 Å, 8 Mo at 2.86–3.20 Å, 2 Nb at 3.00 Å
Mo ×2 at 0.5000 0.0000 0.0000; neighbours 12 B at 2.39–2.46 Å, 8 Mo at 2.96–3.20 Å
Volume 340.6 Å³ per formula unit, formation energy -19.92 eV per formula unit